## Crystal structures (computed, ±0.05 eV/atom)

### ZrPdAl
Space group Amm2 (No. 38), 24 atoms in the conventional cell
Cell: a = 8.383 Å, b = 5.328 Å, c = 9.076 Å
Zr ×4 at 0.3015 0.0000 0.6683; neighbours 5 Pd at 2.93–3.14 Å, 7 Al at 3.07–3.16 Å, 4 Zr at 3.19–3.33 Å
Zr ×4 at 0.1812 0.0000 0.3354; neighbours 7 Pd at 3.03–3.09 Å, 4 Zr at 3.04–3.23 Å, 5 Al at 3.04–3.12 Å
Al ×4 at 0.2458 0.0000 0.0042; neighbours 4 Pd at 2.57 Å, 2 Al at 2.68 Å, 6 Zr at 3.06–3.12 Å
Al ×4 at 0.5000 0.7581 0.4090; neighbours 2 Pd at 2.56–2.70 Å, 4 Al at 2.58–2.75 Å, 6 Zr at 3.04–3.16 Å
Pd ×2 at 0.5000 0.0000 0.1648; neighbours 6 Al at 2.56–2.70 Å, 6 Zr at 3.09–3.14 Å
Pd ×4 at 0.0000 0.2468 0.5847; neighbours 2 Al at 2.57 Å, 4 Pd at 2.61–2.70 Å, 6 Zr at 2.95–3.05 Å
Pd ×2 at 0.0000 0.0000 0.8325; neighbours 2 Al at 2.58 Å, 4 Pd at 2.61–2.66 Å, 6 Zr at 2.93–3.07 Å
Volume 50.7 Å³ per formula unit, formation energy -0.725 eV/atom

---

### PmAl3
Space group P6_3/mmc (No. 194), 8 atoms in the conventional cell
Cell: a = 6.383 Å, c = 4.591 Å
Pm ×2 at 0.3333 0.6667 0.7500; neighbours 12 Al at 3.10–3.20 Å, 8 Pm at 4.34–4.59 Å
Al ×6 at 0.1442 0.2884 0.2500; neighbours 6 Al at 2.76–2.79 Å, 4 Pm at 3.10–3.20 Å
Volume 81.0 Å³ per formula unit, formation energy -0.498 eV/atom
Same arrangement of atoms: PmNi3

---

### Pm2ZnAl
Space group Fm-3m (No. 225), 16 atoms in the conventional cell
Cell: a = 7.280 Å
Pm ×8 at 0.2500 0.2500 0.7500; neighbours 4 Al at 3.15 Å, 4 Zn at 3.15 Å, 6 Pm at 3.64 Å
Al ×4 at 0.5000 0.0000 0.5000; neighbours 8 Pm at 3.15 Å
Zn ×4 at 0.5000 0.0000 0.0000; neighbours 8 Pm at 3.15 Å
Volume 96.4 Å³ per formula unit, formation energy -0.409 eV/atom
Same arrangement of atoms: Lu2IrZn, Rh2ZnSi, Ho2PtZn, NaLiBa2

---

### PrAl3
Space group Pm-3m (No. 221), 4 atoms in the conventional cell
Cell: a = 4.341 Å
Pr ×1 at 0.5000 0.5000 0.5000; neighbours 12 Al at 3.07 Å, 6 Pr at 4.34 Å
Al ×3 at 0.5000 0.0000 0.0000; neighbours 4 Pr at 3.07 Å
Volume 81.8 Å³ per formula unit, formation energy -0.430 eV/atom
Same arrangement of atoms: PuGe3